## Crystal structures of LiTi4O8 (calculated, machine-learned potential, ±7 meV/atom)

1) Cm, 145.8 Å³ per formula unit, energy above the lowest 27 meV/atom
   Li: 5 O at 1.91–2.18 Å
   Ti: 6 O at 1.77–2.37 Å
   O: 2 to 4 Ti at 1.77–2.37 Å, 0 to 2 Li at 1.91–2.18 Å
2) Pm, 139.1 Å³ per formula unit, energy above the lowest 28 meV/atom
   Li: 4 O at 1.82–2.09 Å
   Ti: 6 O at 1.89–2.09 Å
   O: 3 Ti at 1.89–2.09 Å, 0 to 2 Li at 1.82–2.09 Å
3) P1, 134.7 Å³ per formula unit, energy above the lowest 0 meV/atom
   Li: 4 O at 1.81–2.07 Å
   Ti: 6 O at 1.84–2.11 Å, 0 to 1 Ti at 2.83 Å
   O: 3 Ti at 1.84–2.11 Å, 0 to 2 Li at 1.81–2.07 Å